## Crystal structures (calculated, ±0.07 eV per atom)

### Th2In3Sn3
Space group Pmmm (No. 47), 8 atoms in the conventional cell
Cell: a = 4.691 Å, b = 4.784 Å, c = 9.159 Å
Th ×2 at 0.0000 0.0000 0.2463
In ×2 at 0.5000 0.5000 0.2540
In ×1 at 0.0000 0.5000 0.5000
Sn ×1 at 0.0000 0.5000 0.0000
Sn ×1 at 0.5000 0.0000 0.5000
Sn ×1 at 0.5000 0.0000 0.0000
Volume 205.5 Å³ per formula unit, formation energy -4.17 eV per formula unit

---

### Mg2Pb4WTeO12
Space group Pmc2_1 (No. 26), 40 atoms in the conventional cell
Cell: a = 7.911 Å, b = 5.674 Å, c = 11.349 Å
Mg ×2 at 0.5000 0.4991 0.6227
Mg ×2 at 0.0000 0.0172 0.3830
Te ×2 at 0.0000 0.4938 0.1208
Pb ×4 at 0.2553 0.4522 0.8609
Pb ×4 at 0.7529 0.0290 0.1409
W ×2 at 0.5000 0.9888 0.8822
O ×4 at 0.7417 0.0193 0.8650
O ×4 at 0.2410 0.4721 0.1326
O ×2 at 0.5000 0.7516 0.9891
O ×2 at 0.0000 0.7441 0.0134
O ×2 at 0.5000 0.7890 0.7462
O ×2 at 0.0000 0.7078 0.2521
O ×2 at 0.5000 0.2737 0.7633
O ×2 at 0.0000 0.2251 0.2320
O ×2 at 0.5000 0.2316 0.9967
O ×2 at 0.0000 0.2626 0.9995
Volume 254.7 Å³ per formula unit, formation energy -36.44 eV per formula unit